# Crystal structure (calculated, ±0.03 eV/atom)

Mg6BCO8
Space group Pm (No. 6), 16 atoms in the conventional cell
Cell: a = 4.169 Å, b = 8.192 Å, c = 4.184 Å, β = 91.61 °
Mg ×1 at 0.5003 0.0000 0.4811; neighbours 6 O at 2.08–2.13 Å
Mg ×1 at 0.4914 0.5000 0.4810; neighbours 6 O at 2.02–2.35 Å
Mg ×2 at 0.4859 0.2479 0.9935; neighbours 6 O at 2.05–2.29 Å
Mg ×2 at 0.9887 0.2455 0.4843; neighbours 6 O at 2.04–2.31 Å
B ×1 at 0.0626 0.0000 0.9128; neighbours 4 O at 1.48–1.50 Å
C ×1 at 0.0065 0.5000 0.9706; neighbours 2 O at 1.44 Å
O ×2 at 0.9596 0.1678 0.0126; neighbours 1 B at 1.50 Å, 4 Mg at 2.07–2.31 Å
O ×2 at 0.4876 0.2538 0.4937; neighbours 6 Mg at 2.02–2.09 Å
O ×1 at 0.4126 0.0000 0.9813; neighbours 1 B at 1.48 Å, 4 Mg at 2.05–2.13 Å
O ×1 at 0.6657 0.5000 0.0189; neighbours 1 C at 1.44 Å, 4 Mg at 2.08–2.35 Å
O ×1 at 0.9998 0.0000 0.5619; neighbours 1 B at 1.48 Å, 4 Mg at 2.04–2.12 Å
O ×1 at 0.0176 0.5000 0.6244; neighbours 1 C at 1.45 Å, 4 Mg at 2.08–2.26 Å
Volume 142.8 Å³ per formula unit, formation energy -2.477 eV/atom

# Polymorphs of CH13B10NS (±7 meV/atom)

a) P2_1/c, 253.7 Å³ per formula unit, relative energy 0 meV/atom; a = 7.113 Å, b = 14.336 Å, c = 10.832 Å, β = 113.3 °
   B: 1 to 3 H at 1.18–1.36 Å, 3 to 5 B at 1.72–1.97 Å, 0 to 1 N at 1.43 Å
   H: 1 to 2 B at 1.18–1.36 Å
   C: 1 N at 1.18 Å, 1 S at 1.58 Å
   S: 1 C at 1.58 Å
   N: 1 C at 1.18 Å, 1 B at 1.43 Å
b) P2_1/c, 251.2 Å³ per formula unit, relative energy 0 meV/atom; a = 7.725 Å, b = 14.450 Å, c = 10.768 Å, β = 123.3 °
   B: 1 to 3 H at 1.18–1.36 Å, 3 to 5 B at 1.72–1.97 Å, 0 to 1 N at 1.43 Å
   H: 1 to 2 B at 1.18–1.36 Å
   C: 1 N at 1.19 Å, 1 S at 1.58 Å
   S: 1 C at 1.58 Å
   N: 1 C at 1.19 Å, 1 B at 1.43 Å

# Polymorphs of LiBC (±1.9 kJ/mol)

a) P-6m2, 22.9 Å³ per formula unit, relative energy 5.7 kJ/mol; a = 2.736 Å, c = 3.529 Å
   Li (0.333, 0.667, 0.000): 6 C at 2.37 Å, 6 B at 2.37 Å, 6 Li at 2.74 Å
   B (0.000, 0.000, 0.500): 3 C at 1.58 Å, 6 Li at 2.37 Å
   C (0.667, 0.333, 0.500): 3 B at 1.58 Å, 6 Li at 2.37 Å

b) P6_3/mmc, 22.6 Å³ per formula unit, relative energy 0.0 kJ/mol; a = 2.739 Å, c = 6.957 Å
   Li (0.000, 0.000, 0.000): 6 C at 2.35 Å, 6 B at 2.35 Å, 6 Li at 2.74 Å
   B (0.333, 0.667, 0.250): 3 C at 1.58 Å, 6 Li at 2.35 Å
   C (0.333, 0.667, 0.750): 3 B at 1.58 Å, 6 Li at 2.35 Å